Relaxed crystal structures (calculated, machine-learned potential, ±5 kJ/mol per atom)

PdH4N2O8
Space group Pbca (No. 61), 60 atoms in the conventional cell
Cell: a = 4.886 Å, b = 10.644 Å, c = 11.453 Å
H ×8 at 0.3696 0.0357 0.3497; neighbours 1 O at 0.98 Å
H ×8 at 0.1578 0.1501 0.3415; neighbours 1 O at 0.98 Å
Pd ×4 at 0.0000 0.0000 0.5000; neighbours 4 O at 1.99–2.02 Å
N ×8 at 0.3557 0.1707 0.6161; neighbours 3 O at 1.22–1.31 Å
O ×8 at 0.1762 0.0585 0.3501; neighbours 2 H at 0.98 Å, 1 Pd at 2.02 Å
O ×8 at 0.3242 0.0509 0.5943; neighbours 1 N at 1.31 Å, 1 Pd at 1.99 Å
O ×8 at 0.1890 0.2465 0.5807; neighbours 1 N at 1.22 Å
O ×8 at 0.5625 0.1972 0.6728; neighbours 1 N at 1.23 Å
Volume 148.9 Å³ per formula unit, formation energy −900 kJ/mol

---

LiAg2Sc2O4
Space group Cm (No. 8), 18 atoms in the conventional cell
Cell: a = 5.432 Å, b = 3.137 Å, c = 14.162 Å, β = 90.08 °
Li ×2 at 0.8092 0.5000 0.6296; neighbours 3 O at 2.16 Å
Sc ×2 at 0.4847 0.5000 0.0236; neighbours 6 O at 2.07–2.12 Å
Sc ×2 at 0.4752 0.5000 0.4629; neighbours 6 O at 2.06–2.16 Å
Ag ×2 at 0.8128 0.5000 0.2448; neighbours 2 O at 2.03–2.11 Å
Ag ×2 at 0.1437 0.5000 0.7955; neighbours 1 O at 2.24 Å
O ×2 at 0.1422 0.5000 0.5461; neighbours 3 Sc at 2.16 Å, 3 Li at 2.16 Å
O ×2 at 0.8184 0.5000 0.1016; neighbours 1 Ag at 2.03 Å, 3 Sc at 2.12 Å
O ×2 at 0.1511 0.5000 0.9533; neighbours 3 Sc at 2.07 Å, 1 Ag at 2.24 Å
O ×2 at 0.8083 0.5000 0.3936; neighbours 3 Sc at 2.06 Å, 1 Ag at 2.11 Å
Volume 120.6 Å³ per formula unit, formation energy −2110 kJ/mol

---

Sr15La2Cl36
Space group R3m (No. 160), 159 atoms in the conventional cell
Cell: a = 4.911 Å, c = 205.144 Å
Sr ×3 at 0.6667 0.3333 0.3322; neighbours 10 Cl at 3.00–3.74 Å
Sr ×3 at 0.3333 0.6667 0.3127; neighbours 8 Cl at 2.95–3.01 Å
Sr ×3 at 0.0000 0.0000 0.2932; neighbours 8 Cl at 2.99–3.01 Å
Sr ×3 at 0.6667 0.3333 0.2738; neighbours 8 Cl at 2.98–3.01 Å
Sr ×3 at 0.3333 0.6667 0.2544; neighbours 8 Cl at 2.98–3.01 Å
Sr ×3 at 0.6667 0.3333 0.2155; neighbours 8 Cl at 2.99–3.01 Å
Sr ×3 at 0.0000 0.0000 0.2349; neighbours 8 Cl at 2.99–3.01 Å
Sr ×3 at 0.3333 0.6667 0.1960; neighbours 8 Cl at 2.99–3.01 Å
Sr ×3 at 0.0000 0.0000 0.1766; neighbours 8 Cl at 2.99–3.01 Å
Sr ×3 at 0.6667 0.3333 0.1572; neighbours 8 Cl at 2.99–3.01 Å
Sr ×3 at 0.3333 0.6667 0.1377; neighbours 8 Cl at 2.99–3.01 Å
Sr ×3 at 0.6667 0.3333 0.0988; neighbours 8 Cl at 2.98–3.02 Å
Sr ×3 at 0.0000 0.0000 0.1183; neighbours 8 Cl at 2.99–3.01 Å
Sr ×3 at 0.3333 0.6667 0.0794; neighbours 8 Cl at 2.86–3.06 Å
Sr ×3 at 0.6667 0.3333 0.0393; neighbours 11 Cl at 2.84–3.77 Å
La ×3 at 0.0000 0.0000 0.0584; neighbours 11 Cl at 2.84–3.24 Å
La ×3 at 0.3333 0.6667 0.0183; neighbours 11 Cl at 2.84–3.23 Å
Cl ×3 at 0.3333 0.6667 0.3271; neighbours 4 Sr at 2.95–3.03 Å
Cl ×3 at 0.0000 0.0000 0.3078; neighbours 4 Sr at 2.99–3.01 Å
Cl ×3 at 0.6667 0.3333 0.2883; neighbours 4 Sr at 2.98–3.01 Å
Cl ×3 at 0.6667 0.3333 0.3176; neighbours 4 Sr at 3.01 Å
Cl ×3 at 0.3333 0.6667 0.2689; neighbours 4 Sr at 2.98–3.01 Å
Cl ×3 at 0.3333 0.6667 0.2980; neighbours 4 Sr at 3.00 Å
Cl ×3 at 0.0000 0.0000 0.2786; neighbours 4 Sr at 3.00 Å
Cl ×3 at 0.0000 0.0000 0.2495; neighbours 4 Sr at 2.99–3.01 Å
Cl ×3 at 0.6667 0.3333 0.2591; neighbours 4 Sr at 3.00 Å
Cl ×3 at 0.6667 0.3333 0.2300; neighbours 4 Sr at 2.99–3.01 Å
Cl ×3 at 0.3333 0.6667 0.2397; neighbours 4 Sr at 3.00 Å
Cl ×3 at 0.3333 0.6667 0.2106; neighbours 4 Sr at 2.99–3.01 Å
Cl ×3 at 0.0000 0.0000 0.1912; neighbours 4 Sr at 2.99–3.01 Å
Cl ×3 at 0.0000 0.0000 0.2203; neighbours 4 Sr at 3.00 Å
Cl ×3 at 0.6667 0.3333 0.1717; neighbours 4 Sr at 2.99–3.01 Å
Cl ×3 at 0.6667 0.3333 0.2008; neighbours 4 Sr at 3.00 Å
Cl ×3 at 0.3333 0.6667 0.1523; neighbours 4 Sr at 2.99–3.01 Å
Cl ×3 at 0.3333 0.6667 0.1814; neighbours 4 Sr at 3.00 Å
Cl ×3 at 0.0000 0.0000 0.1620; neighbours 4 Sr at 3.00 Å
Cl ×3 at 0.0000 0.0000 0.1328; neighbours 4 Sr at 2.99–3.01 Å
Cl ×3 at 0.6667 0.3333 0.1425; neighbours 4 Sr at 3.00 Å
Cl ×3 at 0.6667 0.3333 0.1134; neighbours 4 Sr at 2.98–3.01 Å
Cl ×3 at 0.3333 0.6667 0.1231; neighbours 4 Sr at 3.00 Å
Cl ×3 at 0.3333 0.6667 0.0940; neighbours 4 Sr at 2.99–3.01 Å
Cl ×3 at 0.0000 0.0000 0.0738; neighbours 3 Sr at 3.06 Å, 1 La at 3.16 Å
Cl ×3 at 0.0000 0.0000 0.1036; neighbours 4 Sr at 3.00 Å
Cl ×3 at 0.6667 0.3333 0.0841; neighbours 4 Sr at 3.00–3.02 Å
Cl ×3 at 0.6667 0.3333 0.0577; neighbours 3 La at 2.84 Å, 1 Sr at 3.77 Å
Cl ×3 at 0.3333 0.6667 0.0507; neighbours 3 La at 3.24 Å, 3 Sr at 3.68 Å
Cl ×3 at 0.3333 0.6667 0.0655; neighbours 1 Sr at 2.86 Å, 3 La at 3.19 Å
Cl ×3 at 0.3333 0.6667 0.0334; neighbours 3 Sr at 3.08 Å, 1 La at 3.10 Å
Cl ×3 at 0.0000 0.0000 0.0438; neighbours 3 Sr at 2.98 Å, 1 La at 2.99 Å
Cl ×3 at 0.0000 0.0000 0.0177; neighbours 3 La at 2.84 Å
Cl ×3 at 0.6667 0.3333 0.0108; neighbours 3 La at 3.23 Å, 3 Sr at 3.74 Å
Cl ×3 at 0.6667 0.3333 0.0255; neighbours 1 Sr at 2.84 Å, 3 La at 3.19 Å
Cl ×3 at 0.3333 0.6667 0.0036; neighbours 3 Sr at 3.00 Å, 1 La at 3.02 Å
Volume 1428.4 Å³ per formula unit, formation energy −14503 kJ/mol

---

CdBiBrO2
Space group I4mm (No. 107), 10 atoms in the conventional cell
Cell: a = 3.865 Å, c = 12.358 Å
Cd ×2 at 0.5000 0.5000 0.6540; neighbours 4 O at 2.25 Å, 4 Br at 3.21 Å
Bi ×2 at 0.0000 0.0000 0.8332; neighbours 4 O at 2.20 Å, 4 Br at 3.56 Å
Br ×2 at 0.0000 0.0000 0.5177; neighbours 4 Cd at 3.21 Å, 4 Bi at 3.56 Å
O ×4 at 0.0000 0.5000 0.7478; neighbours 2 Bi at 2.20 Å, 2 Cd at 2.25 Å
Volume 92.3 Å³ per formula unit, formation energy −573 kJ/mol
Same arrangement of atoms: CdBiIO2

---

Cu5Si2S7
Space group Cc (No. 9), 56 atoms in the conventional cell
Cell: a = 16.208 Å, b = 6.310 Å, c = 9.583 Å, β = 92.41 °
Cu ×4 at 0.8790 0.6659 0.2985; neighbours 4 S at 2.27–2.35 Å
Cu ×4 at 0.6641 0.1430 0.7269; neighbours 4 S at 2.29–2.33 Å
Cu ×4 at 0.5936 0.6707 0.8754; neighbours 4 S at 2.28–2.30 Å
Cu ×4 at 0.9491 0.1769 0.1625; neighbours 4 S at 2.26–2.38 Å
Cu ×4 at 0.7324 0.6754 0.5804; neighbours 4 S at 2.28–2.30 Å
Si ×4 at 0.8040 0.1720 0.4346; neighbours 4 S at 2.11–2.23 Å
Si ×4 at 0.5191 0.1644 0.0019; neighbours 4 S at 2.12–2.21 Å
S ×4 at 0.7047 0.6749 0.0300; neighbours 1 Si at 2.12 Å, 3 Cu at 2.28–2.33 Å
S ×4 at 0.6142 0.1821 0.1600; neighbours 1 Si at 2.12 Å, 3 Cu at 2.28–2.30 Å
S ×4 at 0.8354 0.6707 0.7504; neighbours 1 Si at 2.11 Å, 3 Cu at 2.27 Å
S ×4 at 0.9839 0.6537 0.4626; neighbours 1 Si at 2.12 Å, 3 Cu at 2.27–2.28 Å
S ×4 at 0.9119 0.1708 0.5875; neighbours 2 Si at 2.21–2.23 Å, 2 Cu at 2.35–2.38 Å
S ×4 at 0.5560 0.6717 0.3222; neighbours 1 Si at 2.12 Å, 3 Cu at 2.26–2.33 Å
S ×4 at 0.7728 0.1459 0.8875; neighbours 1 Si at 2.11 Å, 3 Cu at 2.28 Å
Volume 244.8 Å³ per formula unit, formation energy −776 kJ/mol

---

Na3Zr2Si2PO12
Space group C2 (No. 5), 80 atoms in the conventional cell
Cell: a = 15.624 Å, b = 9.053 Å, c = 9.096 Å, β = 124.69 °
Na ×2 at 0.5000 0.8849 0.5000; neighbours 8 O at 2.43–2.83 Å
Na ×2 at 0.5000 0.0988 0.0000; neighbours 8 O at 2.46–2.63 Å
Na ×4 at 0.8336 0.0802 0.0632; neighbours 6 O at 2.32–2.70 Å
Na ×4 at 0.2624 0.2558 0.7394; neighbours 6 O at 2.39–2.88 Å
Zr ×4 at 0.6015 0.7445 0.3094; neighbours 6 O at 1.97–2.22 Å
Zr ×4 at 0.3995 0.2528 0.1946; neighbours 6 O at 2.00–2.13 Å
Si ×2 at 0.5000 0.5522 0.5000; neighbours 4 O at 1.63 Å
Si ×2 at 0.5000 0.4524 0.0000; neighbours 4 O at 1.61 Å
Si ×4 at 0.6427 0.8947 0.9932; neighbours 4 O at 1.61 Å
P ×4 at 0.3571 0.1042 0.5134; neighbours 4 O at 1.52–1.54 Å
O ×4 at 0.9423 0.9465 0.3242; neighbours 1 Si at 1.63 Å, 1 Zr at 2.00 Å, 1 Na at 2.32 Å
O ×4 at 0.0635 0.0585 0.1730; neighbours 1 Si at 1.61 Å, 1 Zr at 1.97 Å
O ×4 at 0.6537 0.9359 0.4930; neighbours 1 P at 1.53 Å, 1 Zr at 2.22 Å, 2 Na at 2.48–2.50 Å
O ×4 at 0.3447 0.0709 0.0188; neighbours 1 Si at 1.62 Å, 1 Zr at 2.11 Å, 3 Na at 2.44–2.68 Å
O ×4 at 0.2618 0.1820 0.4818; neighbours 1 P at 1.52 Å, 1 Zr at 2.14 Å, 1 Na at 2.43 Å
O ×4 at 0.7473 0.8142 0.0357; neighbours 1 Si at 1.62 Å, 1 Zr at 2.04 Å, 3 Na at 2.37–2.88 Å
O ×4 at 0.3771 0.1440 0.3709; neighbours 1 P at 1.54 Å, 1 Zr at 2.07 Å, 1 Na at 2.83 Å
O ×4 at 0.6223 0.8677 0.1463; neighbours 1 Si at 1.61 Å, 1 Zr at 2.02 Å, 1 Na at 2.63 Å
O ×4 at 0.5871 0.6587 0.5096; neighbours 1 Si at 1.63 Å, 1 Zr at 2.11 Å, 2 Na at 2.43–2.48 Å
O ×4 at 0.4164 0.3491 0.0037; neighbours 1 Si at 1.62 Å, 1 Zr at 2.09 Å, 3 Na at 2.39–2.67 Å
O ×4 at 0.4521 0.1533 0.6969; neighbours 1 P at 1.54 Å, 1 Zr at 2.13 Å, 1 Na at 2.46 Å
O ×4 at 0.5481 0.8219 0.8063; neighbours 1 Si at 1.63 Å, 1 Zr at 2.07 Å, 2 Na at 2.50–2.67 Å
Volume 264.5 Å³ per formula unit, formation energy −5931 kJ/mol